Polymorphs of Sr2CoO4 (calculated, ±7 meV/atom)

1) I4_1/acd, 88.2 Å³ per formula unit, energy above the lowest 0 meV/atom; a = 5.328 Å, c = 24.865 Å; origin choice 2
   Sr (0.500, 0.750, 0.947): 9 O at 2.48–2.67 Å
   Co (0.000, 0.750, 0.375): 6 O at 1.85–1.95 Å
   O (0.500, 0.750, 0.047): 1 Co at 1.95 Å, 5 Sr at 2.48–2.67 Å
   O (0.745, 0.005, 0.375): 2 Co at 1.85–1.92 Å, 4 Sr at 2.59 Å
2) I4/mmm, 88.0 Å³ per formula unit, energy above the lowest 1 meV/atom; a = 3.763 Å, c = 12.429 Å
   Sr (0.000, 0.000, 0.643): 9 O at 2.48–2.67 Å
   Co (0.500, 0.500, 0.500): 6 O at 1.88–1.95 Å
   O (0.000, 0.000, 0.843): 1 Co at 1.95 Å, 5 Sr at 2.48–2.67 Å
   O (0.500, 0.000, 0.500): 2 Co at 1.88 Å, 4 Sr at 2.59 Å
3) Cmce, 88.2 Å³ per formula unit, energy above the lowest 0 meV/atom; a = 12.433 Å, b = 5.328 Å, c = 5.328 Å
   Sr (0.644, 0.500, 0.500): 9 O at 2.48–2.67 Å
   Co (0.500, 0.500, 0.000): 6 O at 1.85–1.95 Å
   O (0.843, 0.500, 0.500): 1 Co at 1.95 Å, 5 Sr at 2.48–2.67 Å
   O (0.000, 0.245, 0.755): 2 Co at 1.85–1.92 Å, 4 Sr at 2.59 Å


Polymorphs of Sr2CrO4 (±5 kJ/mol)

a) Pna2_1, 101.2 Å³ per formula unit, relative energy 2.7 kJ/mol; a = 14.054 Å, b = 5.763 Å, c = 9.998 Å
   Sr: 8 O at 2.45–3.31 Å
   Cr: 4 to 5 O at 1.74–2.44 Å
   O: 1 to 2 Cr at 1.74–2.44 Å, 3 to 5 Sr at 2.45–3.31 Å
b) I4/mmm, 89.2 Å³ per formula unit, relative energy 0.0 kJ/mol; a = 3.771 Å, c = 12.545 Å
   Sr: 9 O at 2.48–2.67 Å
   Cr: 6 O at 1.89–1.97 Å
   O: 1 to 2 Cr at 1.89–1.97 Å, 4 to 5 Sr at 2.48–2.67 Å


Polymorphs of Sr2CrOsO6 (±6 kJ/mol)

1) Fm-3m, 117.9 Å³ per formula unit, energy above the lowest 5.3 kJ/mol; a = 7.783 Å
   Sr (0.250, 0.750, 0.250): 12 O at 2.75 Å
   Cr (0.500, 0.500, 0.500): 6 O at 1.95 Å
   Os (0.000, 0.000, 0.000): 6 O at 1.94 Å
   O (0.750, 0.000, 0.000): 1 Os at 1.94 Å, 1 Cr at 1.95 Å, 4 Sr at 2.75 Å

2) R-3, 117.7 Å³ per formula unit, energy above the lowest 0.0 kJ/mol; a = 5.519 Å, c = 13.383 Å
   Sr (0.000, 0.000, 0.250): 12 O at 2.55–2.97 Å
   Cr (0.000, 0.000, 0.500): 6 O at 1.96 Å
   Os (0.000, 0.000, 0.000): 6 O at 1.95 Å
   O (0.794, 0.665, 0.416): 1 Os at 1.95 Å, 1 Cr at 1.96 Å, 4 Sr at 2.55–2.97 Å


Polymorphs of Sr2Cu2DyBi2O8 (±10 kJ/mol)

1) C2/m, 215.7 Å³ per formula unit, relative energy 22.9 kJ/mol; a = 29.953 Å, b = 3.798 Å, c = 3.804 Å, β = 94.8 °
   Sr: 9 O at 2.57–2.78 Å
   Dy: 8 O at 2.39 Å
   Cu: 5 O at 1.90–2.43 Å
   Bi: 3 O at 2.09–2.24 Å
   O: 0 to 2 Cu at 1.90–2.43 Å, 0 to 2 Dy at 2.39 Å, 1 to 4 Sr at 2.57–2.78 Å, 0 to 2 Bi at 2.09–2.24 Å

2) C222, 219.7 Å³ per formula unit, relative energy 0.0 kJ/mol; a = 5.396 Å, b = 30.182 Å, c = 5.396 Å
   Sr: 9 O at 2.60–2.83 Å
   Dy: 8 O at 2.39–2.41 Å
   Cu: 5 O at 1.91–2.43 Å
   Bi: 3 O at 2.08–2.20 Å
   O: 0 to 2 Bi at 2.08–2.20 Å, 0 to 2 Cu at 1.91–2.43 Å, 1 to 4 Sr at 2.60–2.83 Å, 0 to 2 Dy at 2.39–2.41 Å